Crystal structure (computed, ±1.2 kcal/mol per atom)

ScMoN3
Space group P-1 (No. 2), 20 atoms in the conventional cell
Cell: a = 5.364 Å, b = 6.741 Å, c = 7.543 Å, α = 107.82 °, β = 94.40 °, γ = 97.65 °
Sc ×2 at 0.8840 0.3798 0.6359
Sc ×2 at 0.1072 0.8817 0.7908
Mo ×2 at 0.7816 0.6586 0.0072
Mo ×2 at 0.3587 0.1948 0.5810
N ×2 at 0.0640 0.6117 0.8853
N ×2 at 0.5457 0.3940 0.7932
N ×2 at 0.7267 0.8808 0.9454
N ×2 at 0.3703 0.8734 0.5733
N ×2 at 0.0627 0.1635 0.7339
N ×2 at 0.8310 0.6698 0.5458
Volume 63.8 Å³ per formula unit, formation energy −83 kcal/mol

* * *

Crystal structure (±0.05 eV/atom)

Au3As
Space group P6_3mc (No. 186), 8 atoms in the conventional cell
Cell: a = 5.752 Å, c = 4.920 Å
As ×2 at 0.6667 0.3333 0.3154; neighbours 9 Au at 2.64–2.91 Å
Au ×6 at 0.3268 0.1634 0.7277; neighbours 3 As at 2.64–2.91 Å, 8 Au at 2.82–2.95 Å
Volume 70.5 Å³ per formula unit, formation energy 0.216 eV/atom